## Crystal structures of Zn3RhF6 (calculated, from a machine-learned potential, ±1.5 kcal/mol)

1) P1, 125.2 Å³ per formula unit, energy above the lowest 0.0 kcal/mol
   Zn: 4 to 6 F at 1.97–2.10 Å
   Rh: 2 F at 2.08 Å
   F: 2 to 3 Zn at 1.97–2.10 Å, 0 to 1 Rh at 2.08 Å
2) P1, 174.8 Å³ per formula unit, energy above the lowest 34.1 kcal/mol
   Zn: 3 to 4 F at 1.87–2.24 Å, 0 to 1 Zn at 2.32 Å
   Rh: 5 F at 2.01–2.43 Å
   F: 0 to 1 Rh at 2.01–2.43 Å, 1 to 2 Zn at 1.87–2.24 Å

* * *

## JRh2Zn in Fm-3m (No. 225): J = V, Nb and Ta (±1.2 kcal/mol per atom)

VRh2Zn: a 5.980 Å; volume per formula unit 53.5 Å³; J–Rh distance 2.59 Å; energy of formation -44 kcal/mol. NbRh2Zn: a 6.145 Å; volume per formula unit 58.0 Å³; J–Rh distance 2.66 Å; energy of formation -49 kcal/mol. TaRh2Zn: a 6.138 Å; volume per formula unit 57.8 Å³; J–Rh distance 2.66 Å; energy of formation -56 kcal/mol.

* * *

## L2RhZn in Fm-3m (No. 225): L = Pm, Gd, Ho, Tm and Yb (±0.05 eV per atom)

- Pm2RhZn: a 7.066 Å, L–Rh distance 3.06 Å, formation energy from the elements -2.02 eV per formula unit
- Gd2RhZn: a 7.001 Å, L–Rh distance 3.03 Å, formation energy from the elements -2.08 eV per formula unit
- Ho2RhZn: a 6.884 Å, L–Rh distance 2.98 Å, formation energy from the elements -2.42 eV per formula unit
- Tm2RhZn: a 6.833 Å, L–Rh distance 2.96 Å, formation energy from the elements -2.46 eV per formula unit
- Yb2RhZn: a 6.856 Å, L–Rh distance 2.97 Å, formation energy from the elements -1.42 eV per formula unit

* * *

## Relaxed crystal structure (±0.03 eV per atom)

### ZnRh2O4
Space group Fd-3m (No. 227), 56 atoms in the conventional cell, origin choice 2
Cell: a = 8.481 Å
Zn ×8 at 0.1250 0.6250 0.1250; neighbours 4 O at 1.99 Å
Rh ×16 at 0.2500 0.2500 0.0000; neighbours 6 O at 2.04 Å
O ×32 at 0.9898 0.7602 0.9898; neighbours 1 Zn at 1.99 Å, 3 Rh at 2.04 Å
Volume 76.2 Å³ per formula unit, formation energy -8.34 eV per formula unit
Same arrangement of atoms: MgMn2S4, LiMn2S4, CaIn2O4, MgCu2O4

* * *

## Crystal structures of Zr3Rh (±3 kJ/mol)

1) I4/mmm, 78.6 Å³ per formula unit, relative energy 76.9 kJ/mol; a = 3.973 Å, c = 9.957 Å
   Zr (0.000, 0.500, 0.250): 12 Zr at 2.81–3.97 Å, 4 Rh at 3.18 Å
   Zr (0.000, 0.000, 0.500): 4 Rh at 2.81 Å, 12 Zr at 3.18–3.97 Å
   Rh (0.000, 0.000, 0.000): 12 Zr at 2.81–3.18 Å

2) I-42m, 81.1 Å³ per formula unit, relative energy 0.0 kJ/mol; a = 10.706 Å, c = 5.661 Å
   Zr (0.904, 0.904, 0.265): 2 Rh at 2.79 Å, 12 Zr at 2.89–3.63 Å
   Zr (0.645, 0.000, 0.500): 4 Rh at 2.70–2.90 Å, 11 Zr at 3.07–3.59 Å
   Zr (0.295, 0.295, 0.252): 4 Rh at 2.77–3.47 Å, 11 Zr at 3.02–3.52 Å
   Rh (0.706, 0.000, 0.000): 10 Zr at 2.70–3.47 Å

* * *

## Relaxed crystal structures (±1.2 kcal/mol per atom)

### ZrRh2Zn
Space group Fm-3m (No. 225), 16 atoms in the conventional cell
Cell: a = 6.238 Å
Zr ×4 at 0.5000 0.5000 0.0000; neighbours 8 Rh at 2.70 Å, 6 Zn at 3.12 Å
Zn ×4 at 0.5000 0.5000 0.5000; neighbours 8 Rh at 2.70 Å, 6 Zr at 3.12 Å
Rh ×8 at 0.2500 0.7500 0.7500; neighbours 4 Zr at 2.70 Å, 4 Zn at 2.70 Å, 6 Rh at 3.12 Å
Volume 60.7 Å³ per formula unit, formation energy -77 kcal/mol

### ZrRh3
Space group Pm-3m (No. 221), 4 atoms in the conventional cell
Cell: a = 3.910 Å
Zr ×1 at 0.5000 0.5000 0.5000; neighbours 12 Rh at 2.76 Å, 6 Zr at 3.91 Å
Rh ×3 at 0.0000 0.0000 0.5000; neighbours 4 Zr at 2.76 Å, 8 Rh at 2.76 Å
Volume 59.8 Å³ per formula unit, formation energy -66 kcal/mol

### Zr3Rh
Space group I-42m (No. 121), 32 atoms in the conventional cell
Cell: a = 10.706 Å, c = 5.661 Å
Zr ×8 at 0.9044 0.9044 0.2650; neighbours 2 Rh at 2.79 Å, 12 Zr at 2.89–3.63 Å
Zr ×8 at 0.6454 0.0000 0.5000; neighbours 4 Rh at 2.70–2.90 Å, 11 Zr at 3.07–3.59 Å
Zr ×8 at 0.2951 0.2951 0.2521; neighbours 4 Rh at 2.77–3.47 Å, 11 Zr at 3.02–3.52 Å
Rh ×8 at 0.7062 0.0000 0.0000; neighbours 10 Zr at 2.70–3.47 Å
Volume 81.1 Å³ per formula unit, formation energy -38 kcal/mol

* * *

## Crystal structures of ZrRh (±0.3 kcal/mol)

A) Pmma, 34.7 Å³ per formula unit, relative energy 2.3 kcal/mol; a = 4.641 Å, b = 3.110 Å, c = 4.805 Å
   Zr (0.250, 0.000, 0.763): 8 Rh at 2.79–2.93 Å, 6 Zr at 3.11–3.43 Å
   Rh (0.750, 0.500, 0.720): 8 Zr at 2.79–2.93 Å, 4 Rh at 3.11–3.14 Å

B) Pnma, 35.5 Å³ per formula unit, relative energy 0.4 kcal/mol; a = 6.074 Å, b = 4.445 Å, c = 5.257 Å
   Zr (0.325, 0.750, 0.857): 7 Rh at 2.61–2.86 Å, 8 Zr at 3.24–3.56 Å
   Rh (0.951, 0.750, 0.168): 7 Zr at 2.61–2.86 Å, 4 Rh at 2.90–3.16 Å

C) Pm-3m, 34.7 Å³ per formula unit, relative energy 2.3 kcal/mol; a = 3.262 Å
   Zr (0.000, 0.000, 0.000): 8 Rh at 2.83 Å, 6 Zr at 3.26 Å
   Rh (0.500, 0.500, 0.500): 8 Zr at 2.83 Å, 6 Rh at 3.26 Å

D) Cmcm, 35.5 Å³ per formula unit, relative energy 0.0 kcal/mol; a = 3.347 Å, b = 19.538 Å, c = 4.341 Å
   Zr (0.500, 0.561, 0.750): 8 Rh at 2.68–2.86 Å, 8 Zr at 3.23–4.34 Å
   Zr (0.500, 0.694, 0.250): 7 Rh at 2.68–3.16 Å, 10 Zr at 3.35–4.34 Å
   Rh (0.500, 0.943, 0.750): 8 Zr at 2.74–3.16 Å, 6 Rh at 3.07–3.35 Å
   Rh (0.500, 0.832, 0.250): 7 Zr at 2.68–2.79 Å, 4 Rh at 3.07–3.35 Å

* * *

## Crystal structures of ZrRhSn (±1.9 kJ/mol)

1) P-62m, 55.7 Å³ per formula unit, relative energy 3.3 kJ/mol; a = 7.301 Å, c = 3.621 Å
   Zr (0.396, 0.396, 0.000): 5 Rh at 2.88 Å, 6 Sn at 3.05–3.13 Å, 6 Zr at 3.62–3.88 Å
   Sn (0.732, 0.732, 0.500): 4 Rh at 2.66–2.70 Å, 6 Zr at 3.05–3.13 Å, 2 Sn at 3.39 Å
   Rh (0.667, 0.333, 0.500): 3 Sn at 2.70 Å, 6 Zr at 2.88 Å
   Rh (0.000, 0.000, 0.000): 6 Sn at 2.66 Å, 3 Zr at 2.89 Å

2) P-62c, 55.6 Å³ per formula unit, relative energy 0.0 kJ/mol; a = 7.288 Å, c = 7.257 Å
   Zr (0.593, 0.981, 0.750): 5 Rh at 2.81–2.96 Å, 6 Sn at 3.03–3.21 Å, 6 Zr at 3.64–4.06 Å
   Sn (0.269, 0.000, 0.000): 4 Rh at 2.67–2.70 Å, 6 Zr at 3.03–3.21 Å, 2 Sn at 3.40 Å
   Rh (0.667, 0.333, 0.965): 3 Sn at 2.70 Å, 6 Zr at 2.81–2.96 Å, 1 Rh at 3.12 Å
   Rh (0.000, 0.000, 0.750): 6 Sn at 2.67 Å, 3 Zr at 2.90 Å